Crystal structure (calculated, ±0.03 eV per atom)

### Pb2Ti4O9F2
Space group C2/m (No. 12), 34 atoms in the conventional cell
Cell: a = 14.650 Å, b = 3.813 Å, c = 10.167 Å, β = 132.86 °
Ti ×4; neighbours 5 O at 1.75–2.08 Å, 1 F at 2.24 Å
Ti ×4; neighbours 6 O at 1.91–2.00 Å
Pb ×4; neighbours 3 F at 2.39–2.58 Å, 5 O at 2.46–3.08 Å
O ×4; neighbours 3 Ti at 1.95 Å
O ×4; neighbours 3 Ti at 1.92–2.08 Å, 1 Pb at 3.08 Å
O ×2; neighbours 2 Ti at 1.86 Å
O ×4; neighbours 2 Ti at 1.91–2.00 Å, 2 Pb at 2.46 Å
O ×4; neighbours 2 Ti at 1.75–1.98 Å, 2 Pb at 2.92 Å
F ×4; neighbours 1 Ti at 2.24 Å, 3 Pb at 2.39–2.58 Å
Volume 208.2 Å³ per formula unit, formation energy -48.97 eV per formula unit

Crystal structures (±0.05 eV/atom)

### GdPdTl
Space group P-62m (No. 189), 9 atoms in the conventional cell
Cell: a = 7.736 Å, c = 3.799 Å
Gd ×3 at 0.5978 0.0000 0.0000
Tl ×3 at 0.2662 0.0000 0.5000
Pd ×2 at 0.3333 0.6667 0.5000
Pd ×1 at 0.0000 0.0000 0.0000
Volume 65.6 Å³ per formula unit, formation energy -0.807 eV/atom
Same arrangement of atoms: YbPtIn, YbPdTl, ZrRhSn, HoRhBi

### MoW2Se2S4
Space group P3m1 (No. 156), 9 atoms in the conventional cell
Cell: a = 3.190 Å, c = 27.620 Å
Mo ×1 at 0.3333 0.6667 0.1223
W ×1 at 0.3333 0.6667 0.5744
W ×1 at 0.6667 0.3333 0.3442
Se ×1 at 0.6667 0.3333 0.5127
Se ×1 at 0.6667 0.3333 0.6360
S ×1 at 0.3333 0.6667 0.4005
S ×1 at 0.6667 0.3333 0.0663
S ×1 at 0.6667 0.3333 0.1785
S ×1 at 0.3333 0.6667 0.2878
Volume 243.4 Å³ per formula unit, formation energy -0.793 eV/atom

### KCuGd2Se4
Space group Cmcm (No. 63), 32 atoms in the conventional cell
Cell: a = 4.110 Å, b = 13.944 Å, c = 14.290 Å
K ×4 at 0.0000 0.3879 0.7500
Gd ×8 at 0.0000 0.1343 0.5640
Cu ×4 at 0.5000 0.1592 0.7500
Se ×4 at 0.0000 0.5000 0.5000
Se ×8 at 0.5000 0.2665 0.6132
Se ×4 at 0.0000 0.0630 0.7500
Volume 204.7 Å³ per formula unit, formation energy -1.750 eV/atom

### CuNd2O4
Space group I4/mmm (No. 139), 14 atoms in the conventional cell
Cell: a = 3.729 Å, c = 12.685 Å
Nd ×4 at 0.0000 0.0000 0.3619
Cu ×2 at 0.5000 0.5000 0.5000
O ×4 at 0.0000 0.0000 0.1853
O ×4 at 0.0000 0.5000 0.0000
Volume 88.2 Å³ per formula unit, formation energy -2.860 eV/atom
Same arrangement of atoms: CoLa2O4, NiEu2O4, CoEu2O4, CoNd2O4

### MnPd2Au
Space group I4/mmm (No. 139), 8 atoms in the conventional cell
Cell: a = 4.017 Å, c = 7.541 Å
Mn ×2 at 0.5000 0.5000 0.5000
Pd ×4 at 0.0000 0.5000 0.7500
Au ×2 at 0.5000 0.5000 0.0000
Volume 60.8 Å³ per formula unit, formation energy -0.383 eV/atom
Same arrangement of atoms: MgFePt2, Pd2CuAg, CoRh2Sb, InPb2Bi

### Na4SrTa5O15
Space group P-1 (No. 2), 50 atoms in the conventional cell
Cell: a = 6.792 Å, b = 8.740 Å, c = 11.116 Å, α = 108.85 °, β = 90.71 °, γ = 104.30 °
Na ×2 at 0.4011 0.7057 0.8021
Na ×2 at 0.8030 0.8973 0.6014
Na ×1 at 0.0000 0.5000 0.0000
Na ×2 at 0.8001 0.9011 0.0994
Na ×1 at 0.0000 0.5000 0.5000
Sr ×2 at 0.6009 0.3006 0.7002
Ta ×2 at 0.9003 0.6995 0.3005
Ta ×1 at 0.5000 0.5000 0.5000
Ta ×2 at 0.2994 0.9001 0.0971
Ta ×1 at 0.5000 0.5000 0.0000
Ta ×2 at 0.7031 0.1006 0.3980
Ta ×2 at 0.0975 0.2977 0.1985
O ×2 at 0.7668 0.8829 0.3195
O ×2 at 0.9699 0.4841 0.7182
O ×2 at 0.3579 0.6794 0.5265
O ×2 at 0.1649 0.0823 0.1219
O ×2 at 0.5562 0.2789 0.9251
O ×2 at 0.0926 0.8384 0.4540
O ×2 at 0.2968 0.4395 0.8510
O ×2 at 0.6709 0.6248 0.6652
O ×2 at 0.4795 0.0308 0.2597
O ×2 at 0.8760 0.2357 0.0625
O ×1 at 0.5000 0.0000 0.0000
O ×2 at 0.8989 0.2116 0.8056
O ×2 at 0.2985 0.3825 0.5898
O ×2 at 0.7137 0.5919 0.9030
O ×2 at 0.0913 0.8014 0.6972
O ×1 at 0.5000 0.0000 0.5000
Volume 301.0 Å³ per formula unit, formation energy -2.961 eV/atom